# Crystal structures (calculated, ±0.7 kcal/mol per atom)

Sm2Au5F21
Space group P4_12_12 (No. 92), 112 atoms in the conventional cell
Cell: a = 8.192 Å, c = 25.453 Å
Sm ×8 at 0.0526 0.4315 0.9979; neighbours 9 F at 2.24–2.48 Å
Au ×8 at 0.9054 0.8598 0.8436; neighbours 4 F at 1.88–1.93 Å
Au ×8 at 0.7081 0.3249 0.8894; neighbours 4 F at 1.91 Å
Au ×4 at 0.0617 0.0617 0.5000; neighbours 4 F at 1.91 Å
F ×8 at 0.1003 0.8190 0.8806; neighbours 1 Au at 1.88 Å
F ×8 at 0.2249 0.5916 0.0535; neighbours 1 Au at 1.92 Å, 1 Sm at 2.39 Å
F ×8 at 0.4724 0.3597 0.1428; neighbours 1 Au at 1.90 Å
F ×8 at 0.8080 0.4592 0.0439; neighbours 1 Au at 1.92 Å, 1 Sm at 2.33 Å
F ×8 at 0.7948 0.4398 0.2492; neighbours 1 Au at 1.91 Å, 1 Sm at 2.43 Å
F ×8 at 0.6995 0.9138 0.5893; neighbours 1 Au at 1.92 Å, 1 Sm at 2.48 Å
F ×8 at 0.9565 0.6753 0.6893; neighbours 1 Au at 1.92 Å, 1 Sm at 2.40 Å
F ×8 at 0.8276 0.0655 0.5012; neighbours 1 Au at 1.92 Å, 1 Sm at 2.33 Å
F ×8 at 0.6759 0.9319 0.4157; neighbours 1 Au at 1.91 Å, 1 Sm at 2.37 Å
F ×4 at 0.7181 0.7181 0.5000; neighbours 2 Sm at 2.24 Å
F ×8 at 0.4082 0.7908 0.5544; neighbours 1 Au at 1.93 Å, 1 Sm at 2.27 Å
Volume 427.0 Å³ per formula unit, formation energy -1277 kcal/mol

---

Li2CrTiP3O12
Space group Pna2_1 (No. 33), 76 atoms in the conventional cell
Cell: a = 8.573 Å, b = 8.496 Å, c = 11.888 Å
Li ×4 at 0.7834 0.4653 0.3170; neighbours 4 O at 1.89–1.99 Å
Li ×4 at 0.2763 0.5327 0.1815; neighbours 4 O at 1.89–1.98 Å
Ti ×4 at 0.4619 0.5031 0.3884; neighbours 6 O at 1.85–2.03 Å
Cr ×4 at 0.9655 0.4979 0.1145; neighbours 6 O at 1.91–2.00 Å
P ×4 at 0.7457 0.7111 0.5016; neighbours 4 O at 1.50–1.55 Å
P ×4 at 0.6077 0.6454 0.1479; neighbours 4 O at 1.52–1.55 Å
P ×4 at 0.1078 0.3531 0.3546; neighbours 4 O at 1.50–1.55 Å
O ×4 at 0.5622 0.5920 0.0277; neighbours 1 P at 1.55 Å, 1 Ti at 1.85 Å
O ×4 at 0.0669 0.4026 0.4719; neighbours 1 P at 1.50 Å, 1 Cr at 1.91 Å
O ×4 at 0.6589 0.6085 0.4140; neighbours 1 P at 1.55 Å, 1 Ti at 1.94 Å, 1 Li at 1.99 Å
O ×4 at 0.1659 0.4028 0.0766; neighbours 1 P at 1.52 Å, 1 Li at 1.92 Å, 1 Cr at 1.95 Å
O ×4 at 0.7685 0.5835 0.1782; neighbours 1 P at 1.52 Å, 1 Li at 1.94 Å, 1 Cr at 1.99 Å
O ×4 at 0.2744 0.4085 0.3226; neighbours 1 P at 1.55 Å, 1 Ti at 1.96 Å, 1 Li at 1.98 Å
O ×4 at 0.8648 0.3048 0.0722; neighbours 1 P at 1.50 Å, 1 Cr at 1.92 Å
O ×4 at 0.3571 0.6855 0.4320; neighbours 1 P at 1.54 Å, 1 Ti at 1.87 Å
O ×4 at 0.9903 0.4232 0.2722; neighbours 1 P at 1.53 Å, 1 Li at 1.89 Å, 1 Cr at 1.99 Å
O ×4 at 0.4837 0.5749 0.2266; neighbours 1 P at 1.54 Å, 1 Li at 1.89 Å, 1 Ti at 2.03 Å
O ×4 at 0.6065 0.3276 0.3441; neighbours 1 P at 1.54 Å, 1 Li at 1.94 Å, 1 Ti at 2.01 Å
O ×4 at 0.1062 0.6765 0.1564; neighbours 1 P at 1.52 Å, 1 Li at 1.93 Å, 1 Cr at 2.00 Å
Volume 216.5 Å³ per formula unit, formation energy -1185 kcal/mol

* * *

# Crystal structures (±5 kJ/mol per atom)

Ge2As2O7
Space group P-1 (No. 2), 44 atoms in the conventional cell
Cell: a = 7.029 Å, b = 7.323 Å, c = 13.165 Å, α = 87.20 °, β = 81.31 °, γ = 82.83 °
Ge ×2 at 0.9319 0.0519 0.8695; neighbours 4 O at 1.74–1.76 Å
Ge ×2 at 0.3185 0.4792 0.7927; neighbours 4 O at 1.74–1.76 Å
Ge ×2 at 0.6706 0.8895 0.6083; neighbours 4 O at 1.74 Å
Ge ×2 at 0.2673 0.3253 0.5947; neighbours 4 O at 1.73–1.76 Å
As ×2 at 0.8771 0.6941 0.0007; neighbours 3 O at 1.77 Å
As ×2 at 0.4068 0.8934 0.8291; neighbours 3 O at 1.78 Å
As ×2 at 0.8281 0.2503 0.6626; neighbours 3 O at 1.78–1.81 Å
As ×2 at 0.0882 0.7229 0.6451; neighbours 3 O at 1.78–1.82 Å
O ×2 at 0.0594 0.7413 0.0726; neighbours 1 Ge at 1.74 Å, 1 As at 1.78 Å
O ×2 at 0.7963 0.9220 0.9635; neighbours 1 Ge at 1.76 Å, 1 As at 1.77 Å
O ×2 at 0.3078 0.3114 0.8919; neighbours 1 Ge at 1.75 Å, 1 As at 1.77 Å
O ×2 at 0.4459 0.6468 0.8299; neighbours 1 Ge at 1.74 Å, 1 As at 1.79 Å
O ×2 at 0.7899 0.0929 0.7718; neighbours 1 Ge at 1.74 Å, 1 As at 1.81 Å
O ×2 at 0.1496 0.9157 0.8306; neighbours 1 Ge at 1.74 Å, 1 As at 1.79 Å
O ×2 at 0.0937 0.5699 0.7578; neighbours 1 Ge at 1.75 Å, 1 As at 1.82 Å
O ×2 at 0.4252 0.3557 0.6832; neighbours 2 Ge at 1.76 Å
O ×2 at 0.8356 0.7135 0.6509; neighbours 1 Ge at 1.75 Å, 1 As at 1.78 Å
O ×2 at 0.4556 0.9273 0.6934; neighbours 1 Ge at 1.74 Å, 1 As at 1.78 Å
O ×2 at 0.0851 0.1928 0.6480; neighbours 1 Ge at 1.75 Å, 1 As at 1.79 Å
O ×2 at 0.7843 0.0875 0.5751; neighbours 1 Ge at 1.75 Å, 1 As at 1.78 Å
O ×2 at 0.1714 0.5445 0.5540; neighbours 1 Ge at 1.75 Å, 1 As at 1.80 Å
O ×2 at 0.5919 0.8006 0.5032; neighbours 2 Ge at 1.73–1.75 Å
Volume 166.1 Å³ per formula unit, formation energy -1733 kJ/mol

---

SmNiIn
Space group Amm2 (No. 38), 6 atoms in the conventional cell
Cell: a = 3.793 Å, b = 4.036 Å, c = 8.542 Å
Sm ×2 at 0.0000 0.0000 0.6399; neighbours 6 Ni at 2.93–3.81 Å, 6 In at 3.23 Å, 8 Sm at 3.79–4.72 Å
In ×2 at 0.5000 0.5000 0.8334; neighbours 3 Ni at 2.61–2.62 Å, 6 Sm at 3.23 Å
Ni ×2 at 0.5000 0.5000 0.5264; neighbours 3 In at 2.61–2.62 Å, 6 Sm at 2.93–3.81 Å
Volume 65.4 Å³ per formula unit, formation energy -135 kJ/mol

---

TlB2O5
Space group P2_1 (No. 4), 64 atoms in the conventional cell
Cell: a = 7.524 Å, b = 11.753 Å, c = 9.405 Å, β = 90.05 °
Tl ×2 at 0.2404 0.4149 0.9578; neighbours 5 O at 2.05–2.35 Å
Tl ×2 at 0.2589 0.0850 0.4579; neighbours 5 O at 2.05–2.35 Å
Tl ×2 at 0.5865 0.1507 0.7607; neighbours 6 O at 2.59–3.12 Å
Tl ×2 at 0.9135 0.3483 0.2598; neighbours 6 O at 2.59–3.11 Å
B ×2 at 0.2326 0.3272 0.4966; neighbours 4 O at 1.44–1.50 Å
B ×2 at 0.2680 0.1727 0.9965; neighbours 4 O at 1.44–1.50 Å
B ×2 at 0.1608 0.2367 0.7452; neighbours 4 O at 1.44–1.50 Å
B ×2 at 0.3394 0.2631 0.2454; neighbours 4 O at 1.44–1.50 Å
B ×2 at 0.4913 0.4133 0.3803; neighbours 3 O at 1.35–1.38 Å
B ×2 at 0.0096 0.0862 0.8800; neighbours 3 O at 1.35–1.38 Å
B ×2 at 0.0116 0.4168 0.6540; neighbours 3 O at 1.35–1.39 Å
B ×2 at 0.4898 0.0836 0.1542; neighbours 3 O at 1.35–1.39 Å
O ×2 at 0.2458 0.2339 0.6044; neighbours 2 B at 1.47–1.50 Å, 2 Tl at 2.23–3.11 Å
O ×2 at 0.2542 0.2659 0.1044; neighbours 2 B at 1.47–1.50 Å, 2 Tl at 2.23–3.11 Å
O ×2 at 0.3923 0.3952 0.4981; neighbours 2 B at 1.35–1.44 Å
O ×2 at 0.1090 0.1042 0.9978; neighbours 2 B at 1.35–1.44 Å
O ×2 at 0.0728 0.3958 0.5200; neighbours 2 B at 1.36–1.46 Å, 1 Tl at 2.78 Å
O ×2 at 0.4284 0.1045 0.0202; neighbours 2 B at 1.36–1.47 Å, 1 Tl at 2.77 Å
O ×2 at 0.2070 0.2663 0.3602; neighbours 2 B at 1.47 Å, 2 Tl at 2.35–2.59 Å
O ×2 at 0.2933 0.2336 0.8602; neighbours 2 B at 1.47 Å, 2 Tl at 2.35–2.59 Å
O ×2 at 0.0356 0.1445 0.7558; neighbours 2 B at 1.37–1.44 Å
O ×2 at 0.4648 0.3552 0.2559; neighbours 2 B at 1.37–1.44 Å
O ×2 at 0.0735 0.3501 0.7662; neighbours 2 B at 1.39–1.50 Å, 1 Tl at 2.32 Å
O ×2 at 0.4266 0.1496 0.2665; neighbours 2 B at 1.39–1.50 Å, 1 Tl at 2.33 Å
O ×2 at 0.6220 0.4960 0.3746; neighbours 1 B at 1.38 Å, 3 Tl at 2.09–3.00 Å
O ×2 at 0.8788 0.0034 0.8744; neighbours 1 B at 1.38 Å, 3 Tl at 2.09–3.00 Å
O ×2 at 0.8925 0.4983 0.6868; neighbours 1 B at 1.35 Å, 1 Tl at 2.05 Å
O ×2 at 0.6100 0.0027 0.1869; neighbours 1 B at 1.35 Å, 1 Tl at 2.05 Å
O ×2 at 0.2601 0.6239 0.5717; neighbours 1 O at 1.21 Å
O ×2 at 0.2422 0.8757 0.0758; neighbours 1 O at 1.21 Å
O ×2 at 0.3631 0.8367 0.0066; neighbours 1 O at 1.21 Å, 1 Tl at 3.12 Å
O ×2 at 0.1375 0.6657 0.5070; neighbours 1 O at 1.21 Å, 1 Tl at 3.09 Å
Volume 104.0 Å³ per formula unit, formation energy -1435 kJ/mol

---

Li2OsN2
Space group C2/m (No. 12), 10 atoms in the conventional cell
Cell: a = 5.606 Å, b = 2.972 Å, c = 5.268 Å, β = 90.86 °
Li ×4 at 0.6581 0.0000 0.8669; neighbours 4 N at 1.94–2.19 Å
Os ×2 at 0.5000 0.5000 0.5000; neighbours 6 N at 2.12–2.15 Å
N ×4 at 0.6719 0.0000 0.2827; neighbours 4 Li at 1.94–2.19 Å, 3 Os at 2.12–2.15 Å
Volume 43.9 Å³ per formula unit, formation energy 6 kJ/mol

---

Sr2MnTaO6
Space group I4/mmm (No. 139), 20 atoms in the conventional cell
Cell: a = 5.485 Å, c = 8.240 Å
Sr ×4 at 0.0000 0.5000 0.7500; neighbours 12 O at 2.74–2.83 Å
Ta ×2 at 0.5000 0.5000 0.5000; neighbours 6 O at 1.96 Å
Mn ×2 at 0.5000 0.5000 0.0000; neighbours 6 O at 1.91–2.16 Å
O ×4 at 0.0000 0.0000 0.7623; neighbours 1 Ta at 1.96 Å, 1 Mn at 2.16 Å, 4 Sr at 2.74 Å
O ×8 at 0.2460 0.7540 0.5000; neighbours 1 Mn at 1.91 Å, 1 Ta at 1.97 Å, 4 Sr at 2.83 Å
Volume 123.9 Å³ per formula unit, formation energy -2962 kJ/mol

---

SrMnFeBiO6
Space group R3 (No. 146), 30 atoms in the conventional cell
Cell: a = 5.481 Å, c = 13.253 Å
Sr ×3 at 0.0000 0.0000 0.2539; neighbours 12 O at 2.51–2.99 Å
Mn ×3 at 0.0000 0.0000 0.0026; neighbours 6 O at 1.87–1.94 Å
Fe ×3 at 0.0000 0.0000 0.5011; neighbours 6 O at 1.97–2.03 Å
Bi ×3 at 0.0000 0.0000 0.7757; neighbours 6 O at 2.32–2.45 Å
O ×9 at 0.2220 0.3558 0.5758; neighbours 1 Mn at 1.94 Å, 1 Fe at 1.97 Å, 1 Bi at 2.32 Å, 2 Sr at 2.51–2.99 Å
O ×9 at 0.3431 0.1130 0.4132; neighbours 1 Mn at 1.87 Å, 1 Fe at 2.03 Å, 1 Bi at 2.45 Å, 2 Sr at 2.69–2.79 Å
Volume 114.9 Å³ per formula unit, formation energy -1933 kJ/mol